## Relaxed crystal structures (calculated, from a machine-learned potential, ±0.03 eV per atom)

Mn8Si6ClO24
Space group P-3m1 (No. 164), 78 atoms in the conventional cell
Cell: a = 12.547 Å, c = 7.437 Å
Mn ×6 at 0.2454 0.7546 0.4303; neighbours 5 O at 2.02–2.56 Å, 1 Cl at 2.56 Å
Mn ×3 at 0.5000 0.0000 0.5000; neighbours 6 O at 1.84–2.27 Å
Mn ×6 at 0.2311 0.0000 0.5000; neighbours 6 O at 1.88–1.94 Å
Mn ×1 at 0.0000 0.0000 0.5000; neighbours 6 O at 1.92 Å
Si ×12 at 0.0900 0.4188 0.8540; neighbours 4 O at 1.59–1.63 Å
Cl ×2 at 0.3333 0.6667 0.6591; neighbours 3 Mn at 2.56 Å
O ×6 at 0.4586 0.5414 0.8682; neighbours 2 Si at 1.59 Å
O ×6 at 0.0772 0.9228 0.6261; neighbours 3 Mn at 1.92 Å
O ×6 at 0.3208 0.0000 0.0000; neighbours 2 Si at 1.61 Å
O ×6 at 0.8480 0.1520 0.6215; neighbours 3 Mn at 1.88–2.07 Å
O ×6 at 0.2242 0.7758 0.9104; neighbours 2 Si at 1.59 Å
O ×6 at 0.5728 0.4272 0.6267; neighbours 3 Mn at 1.84–2.02 Å
O ×12 at 0.0618 0.3803 0.6427; neighbours 1 Si at 1.63 Å, 3 Mn at 1.94–2.56 Å
Volume 506.9 Å³ per formula unit, formation energy −93.42 eV per formula unit

---

Mn4SiTeCl2O7
Space group P2_1/m (No. 11), 30 atoms in the conventional cell
Cell: a = 5.479 Å, b = 6.407 Å, c = 12.538 Å, β = 94.19 °
Mn ×2 at 0.6449 0.7500 0.3317; neighbours 6 O at 2.16–2.31 Å
Mn ×4 at 0.8608 0.5051 0.6414; neighbours 5 O at 2.04–2.33 Å, 1 Cl at 2.93 Å
Mn ×2 at 0.4867 0.2500 0.1688; neighbours 2 O at 2.07 Å, 3 Cl at 2.39–3.06 Å
Si ×2 at 0.6547 0.2500 0.4379; neighbours 4 O at 1.63–1.65 Å
Te ×2 at 0.2032 0.7500 0.1431; neighbours 3 O at 1.89 Å
Cl ×2 at 0.9293 0.2500 0.1771; neighbours 4 Mn at 2.42–3.06 Å
Cl ×2 at 0.3536 0.2500 0.9829; neighbours 1 Mn at 2.39 Å
O ×2 at 0.9848 0.7500 0.2537; neighbours 1 Te at 1.90 Å, 3 Mn at 2.17–2.23 Å
O ×2 at 0.6612 0.2500 0.5694; neighbours 1 Si at 1.65 Å, 3 Mn at 2.13–2.16 Å
O ×2 at 0.3739 0.2500 0.3856; neighbours 1 Si at 1.63 Å, 2 Mn at 2.04 Å
O ×4 at 0.7906 0.0361 0.4041; neighbours 1 Si at 1.63 Å, 2 Mn at 2.04–2.17 Å
O ×4 at 0.3928 0.9543 0.2191; neighbours 1 Te at 1.89 Å, 3 Mn at 2.07–2.33 Å
Volume 219.5 Å³ per formula unit, formation energy −31.55 eV per formula unit

---

Sr2MnClO3
Space group P4/nmm (No. 129), 14 atoms in the conventional cell, origin choice 2
Cell: a = 3.838 Å, c = 14.594 Å
Sr ×2 at 0.2500 0.2500 0.0918; neighbours 9 O at 2.43–2.81 Å
Sr ×2 at 0.2500 0.2500 0.3446; neighbours 4 O at 2.52 Å, 5 Cl at 2.96–3.35 Å
Mn ×2 at 0.7500 0.7500 0.2115; neighbours 5 O at 1.94–1.99 Å, 1 Cl at 3.13 Å
Cl ×2 at 0.7500 0.7500 0.4261; neighbours 5 Sr at 2.96–3.35 Å, 1 Mn at 3.13 Å
O ×4 at 0.7500 0.2500 0.2323; neighbours 2 Mn at 1.94 Å, 4 Sr at 2.52–2.81 Å
O ×2 at 0.7500 0.7500 0.0749; neighbours 1 Mn at 1.99 Å, 5 Sr at 2.43–2.72 Å
Volume 107.5 Å³ per formula unit, formation energy −19.47 eV per formula unit
Same arrangement of atoms: Ba2InBrO3

---

Rb2MnCl6
Space group Fm-3m (No. 225), 36 atoms in the conventional cell
Cell: a = 9.716 Å
Rb ×8 at 0.2500 0.7500 0.2500; neighbours 12 Cl at 3.44 Å
Mn ×4 at 0.5000 0.0000 0.0000; neighbours 6 Cl at 2.28 Å
Cl ×24 at 0.0000 0.2658 0.0000; neighbours 1 Mn at 2.28 Å, 4 Rb at 3.44 Å
Volume 229.3 Å³ per formula unit, formation energy −15.17 eV per formula unit
Same arrangement of atoms: Cs2HfBr6, Rb2SnF6, Rb2ZrCl6, K2OsCl6

---

RbMnCl3
Space group P6_3/mmc (No. 194), 30 atoms in the conventional cell
Cell: a = 7.098 Å, c = 17.677 Å
Rb ×2 at 0.0000 0.0000 0.7500; neighbours 12 Cl at 3.55–3.60 Å
Rb ×4 at 0.6667 0.3333 0.9139; neighbours 12 Cl at 3.55–3.61 Å
Mn ×4 at 0.6667 0.3333 0.1614; neighbours 6 Cl at 2.49–2.53 Å
Mn ×2 at 0.0000 0.0000 0.5000; neighbours 6 Cl at 2.50 Å
Cl ×12 at 0.8340 0.6680 0.4180; neighbours 2 Mn at 2.49 Å, 4 Rb at 3.55–3.61 Å
Cl ×6 at 0.5046 0.4954 0.2500; neighbours 2 Mn at 2.53 Å, 4 Rb at 3.55–3.58 Å
Volume 128.6 Å³ per formula unit, formation energy −9.90 eV per formula unit
Same arrangement of atoms: RbNiF3, RbZnF3, CsCdCl3, CsMnF3

---

Rb3Mn2Cl7
Space group I4/mmm (No. 139), 24 atoms in the conventional cell
Cell: a = 5.015 Å, c = 25.993 Å
Rb ×4 at 0.5000 0.5000 0.6819; neighbours 9 Cl at 3.23–3.56 Å
Rb ×2 at 0.5000 0.5000 0.5000; neighbours 12 Cl at 3.51–3.55 Å
Mn ×4 at 0.5000 0.5000 0.9018; neighbours 6 Cl at 2.49–2.55 Å
Cl ×8 at 0.0000 0.5000 0.9053; neighbours 2 Mn at 2.51 Å, 4 Rb at 3.38–3.51 Å
Cl ×4 at 0.0000 0.0000 0.6940; neighbours 1 Mn at 2.49 Å, 5 Rb at 3.23–3.56 Å
Cl ×2 at 0.5000 0.5000 0.0000; neighbours 2 Mn at 2.55 Å, 4 Rb at 3.55 Å
Volume 326.8 Å³ per formula unit, formation energy −24.46 eV per formula unit
Same arrangement of atoms: Cs3Mg2Cl7, Ba3Zr2S7, Ba3Zr2O7, K3Mn2Cl7

## Relaxed crystal structures (±3 kJ/mol per atom)

RbMnZr6Cl14
Space group Cmce (No. 64), 88 atoms in the conventional cell
Cell: a = 14.281 Å, b = 12.782 Å, c = 11.771 Å
Rb ×4 at 0.5000 0.5000 0.0000; neighbours 12 Cl at 3.50–3.68 Å
Zr ×8 at 0.5000 0.6520 0.6160; neighbours 5 Cl at 2.56–2.82 Å
Zr ×16 at 0.8779 0.4239 0.8826; neighbours 5 Cl at 2.54–2.65 Å
Mn ×4 at 0.5000 0.0000 0.0000
Cl ×16 at 0.3766 0.7527 0.9967; neighbours 2 Zr at 2.56 Å, 1 Rb at 3.68 Å
Cl ×8 at 0.7450 0.5000 0.0000; neighbours 2 Zr at 2.54 Å, 1 Rb at 3.50 Å
Cl ×8 at 0.7500 0.3370 0.7500; neighbours 2 Zr at 2.65 Å
Cl ×8 at 0.5000 0.8401 0.7418; neighbours 3 Zr at 2.63–2.82 Å, 1 Rb at 3.50 Å
Cl ×16 at 0.3761 0.5816 0.7533; neighbours 2 Zr at 2.56 Å, 1 Rb at 3.56 Å
Volume 537.2 Å³ per formula unit, formation energy -4072 kJ/mol

TlMnCl3
Space group Pm-3m (No. 221), 5 atoms in the conventional cell
Cell: a = 4.994 Å
Mn ×1 at 0.5000 0.5000 0.5000; neighbours 6 Cl at 2.50 Å
Tl ×1 at 0.0000 0.0000 0.0000; neighbours 12 Cl at 3.53 Å
Cl ×3 at 0.0000 0.5000 0.5000; neighbours 2 Mn at 2.50 Å, 4 Tl at 3.53 Å
Volume 124.6 Å³ per formula unit, formation energy -707 kJ/mol

TlMnCl3
Space group Pnma (No. 62), 20 atoms in the conventional cell
Cell: a = 7.037 Å, b = 10.031 Å, c = 6.999 Å
Mn ×4 at 0.5000 0.5000 0.5000; neighbours 6 Cl at 2.52 Å
Tl ×4 at 0.4650 0.7500 0.0059; neighbours 8 Cl at 3.20–3.49 Å
Cl ×8 at 0.7875 0.4761 0.7123; neighbours 2 Mn at 2.52 Å, 3 Tl at 3.20–3.49 Å
Cl ×4 at 0.9978 0.2500 0.0478; neighbours 2 Mn at 2.53 Å, 2 Tl at 3.22–3.28 Å
Volume 123.5 Å³ per formula unit, formation energy -712 kJ/mol

TlMnCl3
Space group Pnma (No. 62), 20 atoms in the conventional cell
Cell: a = 8.889 Å, b = 3.810 Å, c = 14.537 Å
Mn ×4 at 0.8365 0.2500 0.4445; neighbours 6 Cl at 2.44–2.60 Å
Tl ×4 at 0.5593 0.2500 0.6760; neighbours 8 Cl at 3.18–3.34 Å
Cl ×4 at 0.2779 0.7500 0.7080; neighbours 1 Mn at 2.44 Å, 4 Tl at 3.18–3.20 Å
Cl ×4 at 0.8253 0.2500 0.0027; neighbours 2 Mn at 2.53 Å, 3 Tl at 3.32 Å
Cl ×4 at 0.4774 0.2500 0.9005; neighbours 3 Mn at 2.58–2.60 Å, 1 Tl at 3.34 Å
Volume 123.1 Å³ per formula unit, formation energy -717 kJ/mol

MoCl5
Space group P-1 (No. 2), 12 atoms in the conventional cell
Cell: a = 5.956 Å, b = 6.504 Å, c = 8.953 Å, α = 108.35 °, β = 90.62 °, γ = 115.88 °
Mo ×2 at 0.6039 0.7142 0.7179; neighbours 6 Cl at 2.25–2.53 Å
Cl ×2 at 0.2449 0.3049 0.5453; neighbours 2 Mo at 2.52–2.53 Å
Cl ×2 at 0.2000 0.5070 0.2640; neighbours 1 Mo at 2.25 Å
Cl ×2 at 0.4329 0.6911 0.9392; neighbours 1 Mo at 2.25 Å
Cl ×2 at 0.0569 0.9204 0.1581; neighbours 1 Mo at 2.25 Å
Cl ×2 at 0.3705 0.8687 0.6415; neighbours 1 Mo at 2.25 Å
Volume 145.9 Å³ per formula unit, formation energy -509 kJ/mol

MoCl5
Space group C2/m (No. 12), 72 atoms in the conventional cell
Cell: a = 16.998 Å, b = 17.527 Å, c = 5.934 Å, β = 96.04 °
Mo ×4 at 0.5000 0.6088 0.0000; neighbours 6 Cl at 2.25–2.53 Å
Mo ×8 at 0.6666 0.8912 0.5631; neighbours 6 Cl at 2.25–2.52 Å
Cl ×8 at 0.4136 0.9059 0.1620; neighbours 1 Mo at 2.25 Å
Cl ×4 at 0.2560 0.0000 0.2442; neighbours 2 Mo at 2.52 Å
Cl ×8 at 0.5777 0.4061 0.3271; neighbours 1 Mo at 2.25 Å
Cl ×4 at 0.5890 0.0000 0.3705; neighbours 2 Mo at 2.52 Å
Cl ×8 at 0.4116 0.1954 0.6310; neighbours 1 Mo at 2.25 Å
Cl ×8 at 0.2531 0.0937 0.7113; neighbours 1 Mo at 2.25 Å
Cl ×4 at 0.0792 0.0000 0.8594; neighbours 2 Mo at 2.53 Å
Cl ×8 at 0.4202 0.3046 0.1404; neighbours 1 Mo at 2.25 Å
Cl ×8 at 0.7455 0.8050 0.7567; neighbours 1 Mo at 2.25 Å
Volume 146.5 Å³ per formula unit, formation energy -509 kJ/mol